Relaxed crystal structures (computed, machine-learned potential, ±0.05 eV per atom)

### Cd3V2O8
Space group Pmc2_1 (No. 26), 26 atoms in the conventional cell
Cell: a = 6.849 Å, b = 5.347 Å, c = 9.822 Å
V ×2 at 0.5000 0.2317 0.3229; neighbours 4 O at 1.69–1.73 Å
V ×2 at 0.0000 0.2439 0.6793; neighbours 4 O at 1.65–1.82 Å
Cd ×4 at 0.7437 0.7422 0.5046; neighbours 6 O at 2.20–2.39 Å
Cd ×2 at 0.0000 0.7474 0.8535; neighbours 4 O at 2.19–2.30 Å
O ×2 at 0.5000 0.5313 0.3786; neighbours 1 V at 1.69 Å, 2 Cd at 2.36 Å
O ×2 at 0.0000 0.9177 0.6385; neighbours 1 V at 1.79 Å, 3 Cd at 2.30–2.39 Å
O ×2 at 0.5000 0.7833 0.6486; neighbours 1 V at 1.71 Å, 2 Cd at 2.20 Å
O ×2 at 0.0000 0.6620 0.3574; neighbours 1 V at 1.82 Å, 3 Cd at 2.19–2.31 Å
O ×4 at 0.7112 0.9155 0.8775; neighbours 1 V at 1.73 Å, 2 Cd at 2.19–2.23 Å
O ×4 at 0.1915 0.6257 0.1053; neighbours 1 V at 1.65 Å, 1 Cd at 2.25 Å
Volume 179.8 Å³ per formula unit, formation energy -25.25 eV per formula unit

### CdV2O4
Space group I4_1/a (No. 88), 28 atoms in the conventional cell, origin choice 2
Cell: a = 6.183 Å, c = 8.501 Å
V ×8 at 0.2500 0.2500 0.7500; neighbours 6 O at 2.00–2.08 Å
Cd ×4 at 0.5000 0.2500 0.3750; neighbours 4 O at 2.13 Å
O ×16 at 0.9917 0.9639 0.2653; neighbours 3 V at 2.00–2.08 Å, 1 Cd at 2.13 Å
Volume 81.2 Å³ per formula unit, formation energy -15.66 eV per formula unit
Same arrangement of atoms: CoV2O4, ZnMn2O4, MgNi2O4, MgMn2O4

### Zn3CdO4
Space group P3m1 (No. 156), 8 atoms in the conventional cell
Cell: a = 3.304 Å, c = 10.790 Å
Zn ×1 at 0.0000 0.0000 0.2505; neighbours 4 O at 1.96–2.00 Å
Zn ×1 at 0.3333 0.6667 0.0135; neighbours 4 O at 1.96–2.00 Å
Zn ×1 at 0.3333 0.6667 0.4872; neighbours 4 O at 1.96–2.00 Å
Cd ×1 at 0.0000 0.0000 0.7546; neighbours 4 O at 2.12–2.19 Å
O ×1 at 0.0000 0.0000 0.9578; neighbours 3 Zn at 2.00 Å, 1 Cd at 2.19 Å
O ×1 at 0.0000 0.0000 0.4325; neighbours 4 Zn at 1.96–2.00 Å
O ×1 at 0.3333 0.6667 0.6685; neighbours 1 Zn at 1.96 Å, 3 Cd at 2.12 Å
O ×1 at 0.3333 0.6667 0.1955; neighbours 4 Zn at 1.96–2.00 Å
Volume 102.0 Å³ per formula unit, formation energy -13.16 eV per formula unit
Same arrangement of atoms: Zn3MnS4, In3GaN4

### OsCd3
Space group P6_3/mmc (No. 194), 8 atoms in the conventional cell
Cell: a = 5.872 Å, c = 4.768 Å
Cd ×6 at 0.1714 0.3429 0.2500; neighbours 8 Cd at 2.85–3.02 Å, 4 Os at 2.90–2.94 Å
Os ×2 at 0.3333 0.6667 0.7500; neighbours 12 Cd at 2.90–2.94 Å
Volume 71.2 Å³ per formula unit, formation energy 1.64 eV per formula unit
Same arrangement of atoms: MgBi3, PmNd3, TlSn3, Co3Ga

### Sc2OsCd
Space group Fm-3m (No. 225), 16 atoms in the conventional cell
Cell: a = 6.645 Å
Sc ×8 at 0.7500 0.2500 0.7500; neighbours 4 Os at 2.88 Å, 4 Cd at 2.88 Å, 6 Sc at 3.32 Å
Cd ×4 at 0.0000 0.5000 0.0000; neighbours 8 Sc at 2.88 Å, 6 Os at 3.32 Å
Os ×4 at 0.0000 0.0000 0.0000; neighbours 8 Sc at 2.88 Å, 6 Cd at 3.32 Å
Volume 73.4 Å³ per formula unit, formation energy -1.26 eV per formula unit
Same arrangement of atoms: DyLuAg2, Mg2RhAg, Pd2CuIn, YTmRh2

### Cd3P2
Space group Pn-3m (No. 224), 10 atoms in the conventional cell, origin choice 2
Cell: a = 6.149 Å
Cd ×6 at 0.7500 0.2500 0.7500; neighbours 4 P at 2.66 Å, 4 Cd at 3.07 Å
P ×4 at 0.5000 0.0000 0.0000; neighbours 6 Cd at 2.66 Å
Volume 116.3 Å³ per formula unit, formation energy 0.61 eV per formula unit
Same arrangement of atoms: Mg3P2, Zn3As2

### CdP4
Space group P2_1/c (No. 14), 10 atoms in the conventional cell
Cell: a = 5.234 Å, b = 5.130 Å, c = 7.589 Å, β = 99.04 °
Cd ×2 at 0.5000 0.5000 0.0000; neighbours 6 P at 2.63–2.92 Å
P ×4 at 0.1031 0.3953 0.4010; neighbours 3 P at 2.18–2.25 Å, 1 Cd at 2.92 Å
P ×4 at 0.2399 0.7107 0.2469; neighbours 2 P at 2.18 Å, 2 Cd at 2.63–2.71 Å
Volume 100.6 Å³ per formula unit, formation energy -0.55 eV per formula unit

### CdP2
Space group Pna2_1 (No. 33), 12 atoms in the conventional cell
Cell: a = 9.873 Å, b = 5.392 Å, c = 5.162 Å
Cd ×4 at 0.3470 0.8994 0.2471; neighbours 4 P at 2.53–2.59 Å
P ×4 at 0.5062 0.7282 0.5979; neighbours 2 P at 2.17–2.20 Å, 2 Cd at 2.57–2.59 Å
P ×4 at 0.1204 0.0599 0.4023; neighbours 2 P at 2.17–2.20 Å, 2 Cd at 2.53–2.57 Å
Volume 68.7 Å³ per formula unit, formation energy -0.43 eV per formula unit

---

Relaxed crystal structure

### Cd3P2
Space group Ia-3 (No. 206), 80 atoms in the conventional cell
Cell: a = 12.287 Å
Cd ×48 at 0.1286 0.6035 0.6468; neighbours 4 P at 2.53–2.88 Å, 5 Cd at 3.34–3.59 Å
P ×8 at 0.7500 0.2500 0.2500; neighbours 6 Cd at 2.66 Å
P ×24 at 0.7500 0.9833 0.5000; neighbours 6 Cd at 2.53–2.88 Å
Volume 115.9 Å³ per formula unit, formation energy -0.38 eV per formula unit